## Relaxed crystal structure (computed, machine-learned potential, ±0.03 eV per atom)

### La2MoO6
Space group P2_1/c (No. 14), 18 atoms in the conventional cell
Cell: a = 5.506 Å, b = 6.277 Å, c = 8.993 Å, β = 122.14 °
La ×4 at 0.7836 0.5892 0.7480
Mo ×2 at 0.5000 0.5000 0.0000
O ×4 at 0.3966 0.0535 0.2664
O ×4 at 0.7041 0.2661 0.5696
O ×4 at 0.1601 0.3533 0.9526
Volume 131.6 Å³ per formula unit, formation energy -27.44 eV per formula unit